# Crystal structure (computed, machine-learned potential, ±0.7 kcal/mol per atom)

### K4GeS4
Space group P-43n (No. 218), 72 atoms in the conventional cell
Cell: a = 12.659 Å
K ×24 at 0.3650 0.1511 0.4139; neighbours 6 S at 3.14–3.36 Å
K ×8 at 0.6521 0.6521 0.6521; neighbours 6 S at 3.22–3.33 Å
Ge ×6 at 0.0000 0.7500 0.5000; neighbours 4 S at 2.22 Å
Ge ×2 at 0.0000 0.0000 0.0000; neighbours 4 S at 2.21 Å
S ×24 at 0.8454 0.5966 0.1108; neighbours 1 Ge at 2.22 Å, 6 K at 3.14–3.36 Å
S ×8 at 0.8991 0.1009 0.1009; neighbours 1 Ge at 2.21 Å, 6 K at 3.18–3.33 Å
Volume 253.6 Å³ per formula unit, formation energy -262 kcal/mol